# Relaxed crystal structures (computed, from a machine-learned potential, ±0.05 eV per atom)

### Li2Mn4O3F8
Space group P1 (No. 1), 17 atoms in the conventional cell
Cell: a = 5.012 Å, b = 6.344 Å, c = 6.848 Å, α = 108.04 °, β = 105.10 °, γ = 98.37 °
Li ×1 at 0.6861 0.1887 0.4124
Li ×1 at 0.3237 0.8171 0.5934
Mn ×1 at 0.8932 0.2441 0.9769
Mn ×1 at 0.3424 0.3761 0.7690
Mn ×1 at 0.6651 0.6261 0.2304
Mn ×1 at 0.1148 0.7563 0.0256
O ×1 at 0.9585 0.9784 0.9844
O ×1 at 0.7454 0.5206 0.9607
O ×1 at 0.2693 0.4778 0.0414
F ×1 at 0.4833 0.0974 0.8167
F ×1 at 0.9524 0.1989 0.6651
F ×1 at 0.4033 0.2884 0.5106
F ×1 at 0.8208 0.3522 0.2660
F ×1 at 0.1928 0.6472 0.7351
F ×1 at 0.5957 0.7129 0.4854
F ×1 at 0.0476 0.8049 0.3421
F ×1 at 0.5054 0.9129 0.1847
Volume 193.7 Å³ per formula unit, formation energy -44.05 eV per formula unit

### CoNiSe4
Space group P2_1/c (No. 14), 12 atoms in the conventional cell
Cell: a = 5.883 Å, b = 5.881 Å, c = 5.883 Å, β = 90.36 °
Co ×2 at 0.5000 0.0000 0.0000
Ni ×2 at 0.0000 0.0000 0.5000
Se ×4 at 0.8777 0.3844 0.6157
Se ×4 at 0.6144 0.6217 0.1220
Volume 101.8 Å³ per formula unit, formation energy -2.30 eV per formula unit

### Li4V2SiP2O12
Space group P1 (No. 1), 84 atoms in the conventional cell
Cell: a = 8.233 Å, b = 8.322 Å, c = 15.674 Å, α = 75.43 °, β = 74.79 °, γ = 60.38 °
Li: neighbours 4 to 5 O at 1.86–2.47 Å
V: neighbours 6 O at 1.89–2.18 Å
Si: neighbours 4 O at 1.60–1.64 Å
P: neighbours 4 O at 1.50–1.56 Å
O: neighbours 0 to 1 P at 1.50–1.56 Å, 0 to 3 Li at 1.86–2.47 Å, 1 V at 1.89–2.18 Å, 0 to 1 Si at 1.60–1.64 Å
Volume 222.8 Å³ per formula unit, formation energy -56.15 eV per formula unit

### Ca2ZnCd
Space group Fm-3m (No. 225), 16 atoms in the conventional cell
Cell: a = 7.500 Å
Ca ×8 at 0.7500 0.2500 0.7500
Zn ×4 at 0.5000 0.5000 0.5000
Cd ×4 at 0.5000 0.0000 0.5000
Volume 105.5 Å³ per formula unit, formation energy -0.90 eV per formula unit
Same arrangement of atoms: Er2TcZn, Yb2HgBi, Pm2AgGa, LiSr2In

### Tl4SnSe3
Space group P2_1 (No. 4), 64 atoms in the conventional cell
Cell: a = 8.420 Å, b = 8.368 Å, c = 25.621 Å, β = 90.07 °
Tl ×2 at 0.1243 0.9190 0.0722
Tl ×2 at 0.3865 0.9040 0.3276
Tl ×2 at 0.1086 0.9255 0.5763
Tl ×2 at 0.3844 0.9124 0.8294
Tl ×2 at 0.4138 0.8828 0.1742
Tl ×2 at 0.3946 0.9051 0.6780
Tl ×2 at 0.0790 0.8772 0.9236
Tl ×2 at 0.0814 0.8878 0.4197
Tl ×2 at 0.7486 0.7355 0.0275
Tl ×2 at 0.4197 0.6127 0.9218
Tl ×2 at 0.0901 0.6210 0.1698
Tl ×2 at 0.3991 0.6018 0.4270
Tl ×2 at 0.0757 0.6272 0.6705
Tl ×2 at 0.1122 0.5826 0.3260
Tl ×2 at 0.1076 0.5871 0.8279
Tl ×2 at 0.3846 0.6075 0.5786
Sn ×2 at 0.7519 0.7485 0.5059
Sn ×2 at 0.7621 0.7674 0.2590
Sn ×2 at 0.7461 0.7574 0.7568
Sn ×2 at 0.3602 0.5446 0.0693
Se ×2 at 0.4275 0.9033 0.9966
Se ×2 at 0.3893 0.9476 0.4951
Se ×2 at 0.0667 0.8958 0.2525
Se ×2 at 0.0547 0.8899 0.7555
Se ×2 at 0.7307 0.7670 0.4006
Se ×2 at 0.7484 0.7627 0.8960
Se ×2 at 0.7420 0.7422 0.1538
Se ×2 at 0.7272 0.7457 0.6501
Se ×2 at 0.1085 0.5905 0.0020
Se ×2 at 0.3926 0.5641 0.2456
Se ×2 at 0.0602 0.6207 0.5035
Se ×2 at 0.3881 0.5629 0.7470
Volume 225.6 Å³ per formula unit, formation energy -2.89 eV per formula unit

### OsO3F2
Space group P2_1/c (No. 14), 24 atoms in the conventional cell
Cell: a = 5.328 Å, b = 4.910 Å, c = 12.010 Å, β = 98.94 °
Os ×4 at 0.3035 0.7181 0.1357
O ×4 at 0.1622 0.4181 0.0958
O ×4 at 0.2522 0.9027 0.0155
O ×4 at 0.0961 0.8583 0.2124
F ×4 at 0.3691 0.3931 0.8879
F ×4 at 0.4550 0.5362 0.2906
Volume 77.6 Å³ per formula unit, formation energy -6.87 eV per formula unit

# Relaxed crystal structures (±0.03 eV/atom)

Na5MnZr2F15
Space group Cmcm (No. 63), 92 atoms in the conventional cell
Cell: a = 20.952 Å, b = 7.630 Å, c = 7.430 Å
Na ×8 at 0.2597 0.5000 0.5000
Na ×8 at 0.1242 0.7532 0.2500
Na ×4 at 0.0000 0.5000 0.5000
Zr ×8 at 0.3646 0.7809 0.2500
Mn ×4 at 0.0000 0.0000 0.5000
F ×8 at 0.1949 0.5092 0.7500
F ×16 at 0.3162 0.7612 0.0139
F ×8 at 0.4274 0.0069 0.7500
F ×8 at 0.1616 0.9764 0.7500
F ×4 at 0.0000 0.1099 0.7500
F ×16 at 0.0659 0.7958 0.5636
Volume 297.0 Å³ per formula unit, formation energy -3.486 eV/atom

---

Mn3NbF6
Space group P1 (No. 1), 10 atoms in the conventional cell
Cell: a = 4.889 Å, b = 5.205 Å, c = 6.089 Å, α = 113.61 °, β = 112.99 °, γ = 91.28 °
Mn ×1 at 0.6306 0.5331 0.0869
Mn ×1 at 0.8407 0.3564 0.5114
Mn ×1 at 0.3341 0.7337 0.5028
Nb ×1 at 0.1164 0.1514 0.0978
F ×1 at 0.4724 0.9805 0.3008
F ×1 at 0.6746 0.1026 0.8216
F ×1 at 0.6462 0.5787 0.7725
F ×1 at 0.1667 0.3202 0.8427
F ×1 at 0.1420 0.7935 0.7695
F ×1 at 0.9762 0.9499 0.2941
Volume 127.7 Å³ per formula unit, formation energy -2.259 eV/atom

---

Mn3NbF6
Space group P1 (No. 1), 10 atoms in the conventional cell
Cell: a = 3.638 Å, b = 5.982 Å, c = 6.684 Å, α = 86.83 °, β = 84.53 °, γ = 79.10 °
Mn ×1 at 0.6506 0.5499 0.8740
Mn ×1 at 0.1595 0.7496 0.5359
Mn ×1 at 0.8183 0.3628 0.4701
Nb ×1 at 0.9830 0.0508 0.0187
F ×1 at 0.1031 0.7119 0.9002
F ×1 at 0.8455 0.3839 0.1454
F ×1 at 0.4452 0.2346 0.9241
F ×1 at 0.5236 0.8669 0.0978
F ×1 at 0.9399 0.0201 0.3400
F ×1 at 0.0312 0.0695 0.6938
Volume 142.1 Å³ per formula unit, formation energy -2.171 eV/atom

# Crystal structures of Li3MnF7 (±1.7 kcal/mol)

1) R3m, 134.9 Å³ per formula unit, relative energy 3.0 kcal/mol
   Li: 4 F at 1.72–1.91 Å
   Mn: 6 F at 1.77–1.86 Å
   F: 0 to 1 Mn at 1.77–1.86 Å, 1 to 3 Li at 1.72–1.91 Å

2) P1, 122.9 Å³ per formula unit, relative energy 0.0 kcal/mol
   Li: 4 to 6 F at 1.76–2.31 Å
   Mn: 6 F at 1.75–1.85 Å
   F: 0 to 1 Mn at 1.75–1.85 Å, 1 to 4 Li at 1.76–2.31 Å

# Median bond lengths in relaxed crystals

bond  neighbours  average length, median (Å)  average length, middle 80% (Å)  crystals  example
Mn–F  4           1.99                        1.81–2.09                       7         Li2MnF4
Mn–F  5           2.07                        1.89–2.19                       14        Mn3NbF6
Mn–F  6           2.09                        1.81–2.14                       375       Li2MnF4
Mn–F  7           2.18                        2.16–2.24                       14        MnOF2
Mn–F  8           2.24                        2.24–2.27                       5         MnF2

# Crystal structures of Li4MnF8 (±7 meV/atom)

a) P2, 138.7 Å³ per formula unit, energy above the lowest 0 meV/atom; a = 4.964 Å, b = 5.900 Å, c = 5.059 Å, β = 110.6 °
   Li: 4 to 6 F at 1.82–2.23 Å
   Mn: 6 F at 1.79–1.82 Å
   F: 0 to 1 Mn at 1.79–1.82 Å, 2 to 4 Li at 1.82–2.23 Å
b) I4/mmm, 131.9 Å³ per formula unit, energy above the lowest 51 meV/atom; a = 5.529 Å, c = 8.631 Å
   Li: 6 F at 1.95–2.16 Å
   Mn: 6 F at 1.78–1.84 Å
   F: 2 to 4 Li at 1.95–2.16 Å, 0 to 1 Mn at 1.78–1.84 Å

# Crystal structures of Li7MnO4F2 (±2 kcal/mol)

a) P1, 122.2 Å³ per formula unit, relative energy 2.2 kcal/mol
   Li: 0 to 2 F at 1.84–2.37 Å, 2 to 4 O at 1.83–2.45 Å
   Mn: 4 to 5 O at 1.84–2.23 Å, 0 to 1 F at 2.06 Å
   O: 4 to 5 Li at 1.83–2.45 Å, 1 to 2 Mn at 1.84–2.23 Å
   F: 4 to 5 Li at 1.84–2.37 Å, 0 to 1 Mn at 2.06 Å

b) P1, 127.0 Å³ per formula unit, relative energy 0.0 kcal/mol
   Li: 1 to 4 O at 1.82–2.23 Å, 0 to 3 F at 1.82–2.25 Å
   Mn: 4 O at 1.86–1.94 Å, 1 to 2 F at 2.32–2.58 Å
   O: 4 to 6 Li at 1.82–2.23 Å, 1 Mn at 1.86–1.94 Å
   F: 4 to 5 Li at 1.82–2.25 Å, 0 to 1 Mn at 2.32–2.58 Å

c) P1, 126.8 Å³ per formula unit, relative energy 3.8 kcal/mol
   Li: 1 to 2 F at 1.79–2.36 Å, 2 to 3 O at 1.80–2.07 Å
   Mn: 4 O at 1.88–1.98 Å, 2 F at 2.28–2.47 Å
   O: 4 to 5 Li at 1.80–2.07 Å, 1 Mn at 1.88–1.98 Å
   F: 4 to 5 Li at 1.79–2.36 Å, 1 Mn at 2.28–2.47 Å

d) P1, 126.6 Å³ per formula unit, relative energy 1.6 kcal/mol
   Li: 2 to 3 O at 1.83–2.14 Å, 1 to 2 F at 1.88–2.34 Å
   Mn: 4 O at 1.89–1.94 Å, 2 F at 2.34–2.58 Å
   O: 4 to 5 Li at 1.83–2.14 Å, 1 Mn at 1.89–1.94 Å
   F: 5 Li at 1.88–2.34 Å, 1 Mn at 2.34–2.58 Å

e) P1, 127.4 Å³ per formula unit, relative energy 0.1 kcal/mol
   Li: 0 to 3 F at 1.80–2.33 Å, 1 to 4 O at 1.84–2.36 Å
   Mn: 4 O at 1.85–1.96 Å, 1 F at 2.42–2.52 Å
   O: 4 to 6 Li at 1.84–2.36 Å, 1 Mn at 1.85–1.96 Å
   F: 4 to 5 Li at 1.80–2.33 Å, 0 to 1 Mn at 2.42–2.52 Å

# Crystal structures of MgMn4O4F6 (±7 meV/atom)

A) P-1, 178.4 Å³ per formula unit, relative energy 62 meV/atom; a = 5.053 Å, b = 5.829 Å, c = 7.031 Å, α = 73.3 °, β = 89.3 °, γ = 65.0 °
   Mg: 4 F at 1.87–2.02 Å, 2 O at 2.10 Å
   Mn: 3 O at 1.86–2.06 Å, 3 F at 1.85–2.26 Å
   O: 3 Mn at 1.86–2.06 Å, 0 to 1 Mg at 2.10 Å
   F: 2 Mn at 1.85–2.26 Å, 0 to 1 Mg at 1.87–2.02 Å
B) P1, 169.6 Å³ per formula unit, relative energy 0 meV/atom; a = 4.964 Å, b = 5.862 Å, c = 6.782 Å, α = 73.0 °, β = 89.6 °, γ = 65.1 °
   Mg: 4 F at 1.91–2.00 Å, 2 O at 2.12–2.47 Å
   Mn: 3 F at 1.87–2.42 Å, 3 O at 1.87–1.96 Å
   O: 3 Mn at 1.87–1.96 Å, 0 to 1 Mg at 2.12–2.47 Å
   F: 0 to 1 Mg at 1.91–2.00 Å, 2 Mn at 1.87–2.42 Å

# Crystal structures of MnPO4F (±5 kJ/mol)

A) P2_1/c, 78.4 Å³ per formula unit, energy above the lowest 0.0 kJ/mol
   Mn: 4 O at 1.80–1.87 Å, 2 F at 1.88–1.92 Å
   P: 4 O at 1.51–1.55 Å
   O: 1 P at 1.51–1.55 Å, 1 Mn at 1.80–1.87 Å
   F: 2 Mn at 1.88–1.92 Å
B) P-1, 76.4 Å³ per formula unit, energy above the lowest 2.1 kJ/mol
   Mn: 4 O at 1.83–1.86 Å, 2 F at 1.87 Å
   P: 4 O at 1.53 Å
   O: 1 P at 1.53 Å, 1 Mn at 1.83–1.86 Å
   F: 2 Mn at 1.87 Å
C) P-1, 87.1 Å³ per formula unit, energy above the lowest 271.3 kJ/mol
   Mn: 4 O at 1.99–2.28 Å
   P: 4 O at 1.49–1.68 Å
   O: 1 P at 1.49–1.68 Å, 0 to 2 Mn at 1.99–2.28 Å, 0 to 1 F at 1.43 Å
   F: 1 O at 1.43 Å